## Relaxed crystal structures (calculated, ±0.05 eV/atom)

### LiMnP4O12
Space group Cc (No. 9), 72 atoms in the conventional cell
Cell: a = 9.237 Å, b = 13.244 Å, c = 7.460 Å, β = 98.68 °
Li ×4 at 0.6721 0.8523 0.6870; neighbours 4 O at 1.86–2.34 Å
Mn ×4 at 0.5045 0.3631 0.7700; neighbours 6 O at 1.89–2.26 Å
P ×4 at 0.4096 0.1508 0.8547; neighbours 4 O at 1.46–1.60 Å
P ×4 at 0.8560 0.9265 0.3527; neighbours 4 O at 1.48–1.59 Å
P ×4 at 0.1236 0.0795 0.6910; neighbours 4 O at 1.48–1.59 Å
P ×4 at 0.5999 0.8396 0.0970; neighbours 4 O at 1.45–1.60 Å
O ×4 at 0.7271 0.9117 0.1930; neighbours 2 P at 1.56–1.60 Å
O ×4 at 0.1404 0.1398 0.5290; neighbours 1 P at 1.48 Å, 1 Mn at 2.14 Å
O ×4 at 0.1060 0.0326 0.1674; neighbours 1 P at 1.50 Å, 1 Mn at 1.89 Å
O ×4 at 0.3739 0.7371 0.3336; neighbours 1 P at 1.52 Å, 1 Mn at 1.90 Å, 1 Li at 2.34 Å
O ×4 at 0.4921 0.6240 0.7806; neighbours 2 P at 1.59 Å
O ×4 at 0.5114 0.1181 0.0123; neighbours 1 P at 1.46 Å, 1 Li at 1.86 Å
O ×4 at 0.6252 0.7357 0.1804; neighbours 1 P at 1.51 Å, 1 Mn at 1.90 Å
O ×4 at 0.2575 0.0955 0.8470; neighbours 2 P at 1.58 Å
O ×4 at 0.8803 0.9611 0.8657; neighbours 1 P at 1.51 Å, 1 Mn at 1.94 Å
O ×4 at 0.5878 0.1483 0.4015; neighbours 1 P at 1.45 Å, 1 Li at 1.88 Å
O ×4 at 0.4599 0.8853 0.1692; neighbours 2 P at 1.59 Å
O ×4 at 0.8330 0.8731 0.5203; neighbours 1 P at 1.48 Å, 1 Li at 2.09 Å, 1 Mn at 2.26 Å
Volume 225.5 Å³ per formula unit, formation energy -2.414 eV/atom

---

### NaSbO6
Space group P4_2/nnm (No. 134), 32 atoms in the conventional cell, origin choice 2
Cell: a = 8.552 Å, c = 6.744 Å
Na ×4 at 0.5000 0.5000 0.0000; neighbours 6 O at 2.22–2.38 Å
Sb ×4 at 0.5000 0.5000 0.5000; neighbours 6 O at 1.79–2.37 Å
O ×16 at 0.4887 0.2511 0.6522; neighbours 1 O at 1.32 Å, 1 Sb at 2.37 Å, 1 Na at 2.38 Å
O ×8 at 0.5891 0.4109 0.2879; neighbours 1 Sb at 1.79 Å, 1 Na at 2.22 Å
Volume 123.3 Å³ per formula unit, formation energy -0.548 eV/atom

---

### NdNi9Si2
Space group I4_1/amd (No. 141), 48 atoms in the conventional cell, origin choice 2
Cell: a = 9.768 Å, c = 6.178 Å
Nd ×4 at 0.5000 0.2500 0.1250; neighbours 18 Ni at 3.02–3.17 Å, 4 Si at 3.37 Å
Si ×8 at 0.0000 0.5000 0.0000; neighbours 10 Ni at 2.33–2.56 Å, 2 Nd at 3.37 Å
Ni ×4 at 0.0000 0.2500 0.8750; neighbours 4 Si at 2.56 Å, 8 Ni at 2.60 Å, 2 Nd at 3.09 Å
Ni ×32 at 0.7033 0.1256 0.4375; neighbours 2 Si at 2.33–2.37 Å, 8 Ni at 2.41–2.60 Å, 2 Nd at 3.02–3.17 Å
Volume 147.4 Å³ per formula unit, formation energy -0.458 eV/atom

---

### BeH8Cl2O4
Space group P2_1/c (No. 14), 60 atoms in the conventional cell
Cell: a = 6.580 Å, b = 12.929 Å, c = 7.863 Å, β = 103.70 °
Be ×4 at 0.6851 0.9045 0.2586; neighbours 4 O at 1.61 Å
H ×4 at 0.9708 0.6923 0.7581; neighbours 1 O at 0.98 Å
H ×4 at 0.8611 0.6533 0.5644; neighbours 1 O at 0.98 Å
H ×4 at 0.3859 0.6575 0.5745; neighbours 1 O at 0.98 Å
H ×4 at 0.3630 0.5399 0.6278; neighbours 1 O at 0.98 Å
H ×4 at 0.7583 0.4239 0.8588; neighbours 1 O at 0.98 Å
H ×4 at 0.7228 0.6212 0.0590; neighbours 1 O at 0.98 Å
H ×4 at 0.5098 0.6653 0.9459; neighbours 1 O at 0.98 Å
H ×4 at 0.9096 0.4633 0.7429; neighbours 1 O at 0.98 Å
Cl ×4 at 0.1796 0.0771 0.1818
Cl ×4 at 0.2258 0.7073 0.9833
O ×4 at 0.7847 0.0189 0.2853; neighbours 2 H at 0.98 Å, 1 Be at 1.61 Å
O ×4 at 0.8392 0.6697 0.6802; neighbours 2 H at 0.98 Å, 1 Be at 1.62 Å
O ×4 at 0.4637 0.5940 0.6156; neighbours 2 H at 0.98 Å, 1 Be at 1.62 Å
O ×4 at 0.6494 0.6408 0.9397; neighbours 2 H at 0.98 Å, 1 Be at 1.61 Å
Volume 162.5 Å³ per formula unit, formation energy -1.338 eV/atom

---

### Sr2MnNbO6
Space group P-1 (No. 2), 20 atoms in the conventional cell
Cell: a = 5.557 Å, b = 5.564 Å, c = 9.570 Å, α = 75.02 °, β = 74.68 °, γ = 61.00 °
Sr ×2 at 0.8742 0.8766 0.3760; neighbours 12 O at 2.57–3.08 Å
Sr ×2 at 0.3753 0.3744 0.8724; neighbours 12 O at 2.53–3.11 Å
Mn ×1 at 0.5000 0.5000 0.5000; neighbours 6 O at 1.93–2.16 Å
Mn ×1 at 0.0000 0.0000 0.0000; neighbours 6 O at 1.93–2.16 Å
Nb ×2 at 0.2403 0.2605 0.2489; neighbours 6 O at 1.90–2.04 Å
O ×2 at 0.8678 0.4042 0.3869; neighbours 1 Mn at 1.93 Å, 1 Nb at 2.04 Å, 4 Sr at 2.62–2.95 Å
O ×2 at 0.4280 0.8612 0.8918; neighbours 1 Nb at 1.90 Å, 1 Mn at 2.16 Å, 4 Sr at 2.53–3.08 Å
O ×2 at 0.0903 0.6419 0.1227; neighbours 1 Mn at 1.93 Å, 1 Nb at 2.04 Å, 4 Sr at 2.62–2.94 Å
O ×2 at 0.6351 0.0824 0.6190; neighbours 1 Nb at 1.91 Å, 1 Mn at 2.16 Å, 4 Sr at 2.60–2.92 Å
O ×2 at 0.3912 0.4077 0.3538; neighbours 1 Mn at 1.93 Å, 1 Nb at 1.98 Å, 4 Sr at 2.55–3.08 Å
O ×2 at 0.9345 0.8669 0.8537; neighbours 1 Mn at 1.93 Å, 1 Nb at 1.99 Å, 4 Sr at 2.57–3.11 Å
Volume 123.3 Å³ per formula unit, formation energy -2.994 eV/atom

---

### Ba10Bi7Nb3O30
Space group P1 (No. 1), 50 atoms in the conventional cell
Cell: a = 6.113 Å, b = 10.495 Å, c = 13.537 Å, α = 74.90 °, β = 77.40 °, γ = 73.18 °
Ba ×1 at 0.5973 0.4415 0.3546; neighbours 12 O at 2.65–3.47 Å
Ba ×1 at 0.8066 0.8475 0.5478; neighbours 12 O at 2.70–3.45 Å
Ba ×1 at 0.0076 0.2501 0.7420; neighbours 12 O at 2.69–3.45 Å
Ba ×1 at 0.2024 0.6522 0.9501; neighbours 12 O at 2.67–3.45 Å
Ba ×1 at 0.4117 0.0492 0.1506; neighbours 12 O at 2.66–3.49 Å
Ba ×1 at 0.9918 0.7433 0.2528; neighbours 12 O at 2.69–3.47 Å
Ba ×1 at 0.2011 0.1413 0.4542; neighbours 12 O at 2.69–3.43 Å
Ba ×1 at 0.3918 0.5472 0.6473; neighbours 12 O at 2.76–3.49 Å
Ba ×1 at 0.5994 0.9559 0.8451; neighbours 12 O at 2.69–3.43 Å
Ba ×1 at 0.7833 0.3498 0.0554; neighbours 12 O at 2.70–3.45 Å
Nb ×1 at 0.2038 0.8965 0.7003; neighbours 6 O at 1.93–2.10 Å
Nb ×1 at 0.9944 0.4970 0.4983; neighbours 6 O at 1.92–2.10 Å
Nb ×1 at 0.8073 0.0971 0.2997; neighbours 6 O at 1.90–2.11 Å
Bi ×1 at 0.1868 0.3947 0.2103; neighbours 6 O at 2.18–2.43 Å
Bi ×1 at 0.3921 0.7956 0.3987; neighbours 6 O at 2.21–2.49 Å
Bi ×1 at 0.6012 0.1920 0.5957; neighbours 6 O at 2.18–2.46 Å
Bi ×1 at 0.7956 0.6005 0.8029; neighbours 6 O at 2.20–2.49 Å
Bi ×1 at 0.0070 0.0021 0.9914; neighbours 6 O at 2.18–2.59 Å
Bi ×1 at 0.5974 0.6988 0.1000; neighbours 6 O at 2.07–2.14 Å
Bi ×1 at 0.3950 0.3017 0.8989; neighbours 6 O at 2.06–2.12 Å
O ×1 at 0.8559 0.5549 0.1774; neighbours 2 Bi at 2.10–2.27 Å, 4 Ba at 2.76–3.43 Å
O ×1 at 0.6692 0.1614 0.9704; neighbours 2 Bi at 2.11–2.27 Å, 4 Ba at 2.78–3.40 Å
O ×1 at 0.4559 0.7808 0.7742; neighbours 1 Nb at 1.95 Å, 1 Bi at 2.40 Å, 4 Ba at 2.70–3.49 Å
O ×1 at 0.2761 0.3735 0.5546; neighbours 1 Nb at 2.00 Å, 1 Bi at 2.37 Å, 4 Ba at 2.78–3.26 Å
O ×1 at 0.0666 0.9658 0.3711; neighbours 1 Nb at 2.01 Å, 1 Bi at 2.28 Å, 4 Ba at 2.77–3.33 Å
O ×1 at 0.4085 0.5548 0.1292; neighbours 2 Bi at 2.07–2.36 Å, 4 Ba at 2.79–3.30 Å
O ×1 at 0.2231 0.1469 0.9164; neighbours 2 Bi at 2.12–2.20 Å, 4 Ba at 2.76–3.45 Å
O ×1 at 0.0406 0.7532 0.7343; neighbours 1 Nb at 1.94 Å, 1 Bi at 2.38 Å, 4 Ba at 2.86–3.26 Å
O ×1 at 0.8549 0.3480 0.5210; neighbours 1 Nb at 1.92 Å, 1 Bi at 2.46 Å, 4 Ba at 2.75–3.41 Å
O ×1 at 0.6476 0.9548 0.3223; neighbours 1 Nb at 1.94 Å, 1 Bi at 2.49 Å, 4 Ba at 2.79–3.33 Å
O ×1 at 0.7692 0.6390 0.9577; neighbours 2 Bi at 2.14–2.20 Å, 4 Ba at 2.67–3.45 Å
O ×1 at 0.5564 0.2615 0.7559; neighbours 2 Bi at 2.06–2.40 Å, 4 Ba at 2.69–3.44 Å
O ×1 at 0.3569 0.8489 0.5699; neighbours 1 Nb at 1.93 Å, 1 Bi at 2.47 Å, 4 Ba at 2.70–3.45 Å
O ×1 at 0.1548 0.4620 0.3536; neighbours 1 Nb at 2.06 Å, 1 Bi at 2.18 Å, 4 Ba at 2.65–3.47 Å
O ×1 at 0.9608 0.0744 0.1652; neighbours 1 Nb at 1.90 Å, 1 Bi at 2.59 Å, 4 Ba at 2.66–3.49 Å
O ×1 at 0.3411 0.8416 0.0222; neighbours 2 Bi at 2.09–2.28 Å, 4 Ba at 2.76–3.47 Å
O ×1 at 0.1209 0.4400 0.8248; neighbours 2 Bi at 2.12–2.22 Å, 4 Ba at 2.78–3.42 Å
O ×1 at 0.9341 0.0273 0.6361; neighbours 1 Nb at 2.01 Å, 1 Bi at 2.32 Å, 4 Ba at 2.83–3.22 Å
O ×1 at 0.7387 0.6264 0.4292; neighbours 1 Nb at 1.98 Å, 1 Bi at 2.37 Å, 4 Ba at 2.75–3.31 Å
O ×1 at 0.5402 0.2372 0.2458; neighbours 1 Nb at 1.98 Å, 1 Bi at 2.37 Å, 4 Ba at 2.83–3.23 Å
O ×1 at 0.7877 0.8424 0.0715; neighbours 2 Bi at 2.07–2.35 Å, 4 Ba at 2.81–3.31 Å
O ×1 at 0.5651 0.4591 0.8754; neighbours 2 Bi at 2.12–2.24 Å, 4 Ba at 2.75–3.45 Å
O ×1 at 0.3638 0.0536 0.6676; neighbours 1 Nb at 2.06 Å, 1 Bi at 2.24 Å, 4 Ba at 2.74–3.34 Å
O ×1 at 0.1677 0.6531 0.4666; neighbours 1 Nb at 2.10 Å, 1 Bi at 2.21 Å, 4 Ba at 2.78–3.28 Å
O ×1 at 0.9701 0.2471 0.2909; neighbours 1 Nb at 2.06 Å, 1 Bi at 2.24 Å, 4 Ba at 2.70–3.43 Å
O ×1 at 0.4271 0.7619 0.2412; neighbours 2 Bi at 2.14–2.21 Å, 4 Ba at 2.69–3.44 Å
O ×1 at 0.2347 0.3397 0.0423; neighbours 2 Bi at 2.06–2.43 Å, 4 Ba at 2.70–3.43 Å
O ×1 at 0.0402 0.9586 0.8393; neighbours 1 Nb at 2.10 Å, 1 Bi at 2.18 Å, 4 Ba at 2.69–3.43 Å
O ×1 at 0.8502 0.5456 0.6297; neighbours 1 Nb at 1.93 Å, 1 Bi at 2.49 Å, 4 Ba at 2.76–3.38 Å
O ×1 at 0.6482 0.1324 0.4482; neighbours 1 Nb at 2.11 Å, 1 Bi at 2.18 Å, 4 Ba at 2.69–3.43 Å
Volume 793.1 Å³ per formula unit, formation energy -2.414 eV/atom